# Crystal structures (calculated, ±0.03 eV per atom)

### MgTiSiO5
Space group Cc (No. 9), 32 atoms in the conventional cell
Cell: a = 6.078 Å, b = 8.472 Å, c = 7.038 Å, β = 112.69 °
Mg ×4 at 0.9826 0.8243 0.6750
Ti ×4 at 0.9942 0.4843 0.4962
Si ×4 at 0.0008 0.1874 0.7647
O ×4 at 0.8594 0.2995 0.8736
O ×4 at 0.1381 0.2985 0.6594
O ×4 at 0.6833 0.4085 0.4637
O ×4 at 0.3360 0.4441 0.1070
O ×4 at 0.9941 0.4100 0.2640
Volume 83.6 Å³ per formula unit, formation energy -25.40 eV per formula unit

### Mg30TiSiO32
Space group P1 (No. 1), 64 atoms in the conventional cell
Cell: a = 8.427 Å, b = 8.435 Å, c = 8.444 Å, α = 89.95 °, β = 89.87 °, γ = 89.95 °
Mg: neighbours 6 O at 1.93–2.29 Å
Ti: neighbours 6 O at 1.98–2.20 Å
Si: neighbours 3 O at 1.80–1.87 Å
O: neighbours 4 to 6 Mg at 1.93–2.29 Å, 0 to 1 Ti at 1.98–2.20 Å, 0 to 1 Si at 1.80–1.87 Å
Volume 600.2 Å³ per formula unit, formation energy -191.79 eV per formula unit

### MgTi2Si2O8
Space group P1 (No. 1), 13 atoms in the conventional cell
Cell: a = 4.803 Å, b = 5.280 Å, c = 6.801 Å, α = 86.75 °, β = 83.43 °, γ = 63.09 °
Mg ×1 at 0.8799 0.3469 0.7084
Ti ×1 at 0.1177 0.7777 0.4513
Ti ×1 at 0.0850 0.7899 0.0493
Si ×1 at 0.3951 0.1841 0.2630
Si ×1 at 0.5566 0.8997 0.7470
O ×1 at 0.1966 0.3782 0.4606
O ×1 at 0.5135 0.6936 0.5931
O ×1 at 0.3793 0.4057 0.0848
O ×1 at 0.8177 0.6768 0.8872
O ×1 at 0.7580 0.9493 0.2680
O ×1 at 0.7500 0.0628 0.6364
O ×1 at 0.2095 0.0588 0.8614
O ×1 at 0.2437 0.9709 0.2395
Volume 152.8 Å³ per formula unit, formation energy -38.44 eV per formula unit

### MgTiSi2O6
Space group Pbca (No. 61), 80 atoms in the conventional cell
Cell: a = 5.201 Å, b = 18.345 Å, c = 8.900 Å
Mg ×8 at 0.6412 0.6248 0.6563
Ti ×8 at 0.3487 0.1208 0.4762
Si ×8 at 0.5315 0.2303 0.1586
Si ×8 at 0.6922 0.5256 0.3363
O ×8 at 0.9734 0.6916 0.9985
O ×8 at 0.2927 0.9359 0.5151
O ×8 at 0.6914 0.0623 0.8338
O ×8 at 0.8911 0.9471 0.6991
O ×8 at 0.9742 0.8179 0.1628
O ×8 at 0.1933 0.6989 0.2712
Volume 106.2 Å³ per formula unit, formation energy -30.33 eV per formula unit